## Relaxed crystal structures (computed, machine-learned potential, ±5 kJ/mol per atom)

MgCoLaO3
Space group Imm2 (No. 44), 12 atoms in the conventional cell
Cell: a = 3.226 Å, b = 4.107 Å, c = 10.801 Å
La ×2 at 0.5000 0.5000 0.3283; neighbours 8 O at 2.54–2.62 Å
Mg ×2 at 0.0000 0.0000 0.5286; neighbours 5 O at 2.02–2.06 Å
Co ×2 at 0.0000 0.0000 0.1504; neighbours 5 O at 2.06–2.21 Å
O ×2 at 0.0000 0.5000 0.5104; neighbours 2 Mg at 2.06 Å, 2 Co at 2.21 Å, 2 La at 2.54 Å
O ×2 at 0.0000 0.5000 0.1412; neighbours 2 Mg at 2.02 Å, 2 Co at 2.06 Å, 2 La at 2.59 Å
O ×2 at 0.0000 0.0000 0.3412; neighbours 1 Mg at 2.02 Å, 1 Co at 2.06 Å, 4 La at 2.62 Å
Volume 71.6 Å³ per formula unit, formation energy -1422 kJ/mol

MgHf
Space group P6_3mc (No. 186), 4 atoms in the conventional cell
Cell: a = 3.031 Å, c = 11.294 Å
Hf ×2 at 0.6667 0.3333 0.4461; neighbours 4 Mg at 3.02–3.16 Å, 6 Hf at 3.03 Å
Mg ×2 at 0.6667 0.3333 0.1789; neighbours 4 Hf at 3.02–3.16 Å, 6 Mg at 3.03 Å
Volume 44.9 Å³ per formula unit, formation energy 65 kJ/mol

CsTmH12P4O18
Space group C2/c (No. 15), 144 atoms in the conventional cell
Cell: a = 8.599 Å, b = 12.162 Å, c = 15.007 Å, β = 90.77 °
Cs ×4 at 0.5000 0.0431 0.7500; neighbours 16 O at 3.07–3.92 Å
Tm ×4 at 0.5000 0.3948 0.7500; neighbours 8 O at 2.29–2.37 Å
P ×8 at 0.1239 0.0878 0.5847; neighbours 4 O at 1.49–1.60 Å
P ×8 at 0.2065 0.0365 0.9251; neighbours 4 O at 1.48–1.60 Å
H ×8 at 0.3702 0.2488 0.6071; neighbours 1 O at 0.97 Å
H ×8 at 0.4489 0.2266 0.8956; neighbours 1 O at 0.97 Å
H ×8 at 0.5926 0.8715 0.9469; neighbours 1 O at 0.98 Å
H ×8 at 0.5313 0.8059 0.6062; neighbours 1 O at 0.97 Å
H ×8 at 0.6928 0.8134 0.8163; neighbours 1 O at 0.99 Å
H ×8 at 0.7176 0.7570 0.7221; neighbours 1 O at 0.97 Å
O ×8 at 0.5502 0.5986 0.9526; neighbours 2 P at 1.60 Å
O ×8 at 0.2172 0.0607 0.4970; neighbours 2 P at 1.58–1.60 Å
O ×8 at 0.1370 0.9956 0.6492; neighbours 1 P at 1.49 Å, 1 Tm at 2.29 Å, 1 Cs at 3.50 Å
O ×8 at 0.6757 0.6989 0.6137; neighbours 1 P at 1.49 Å, 1 Cs at 3.92 Å
O ×8 at 0.8158 0.9854 0.6642; neighbours 1 P at 1.49 Å, 1 Tm at 2.31 Å, 1 Cs at 3.10 Å
O ×8 at 0.3392 0.1116 0.9397; neighbours 1 P at 1.48 Å, 1 Cs at 3.29 Å
O ×8 at 0.4709 0.2732 0.6299; neighbours 2 H at 0.97 Å, 1 Tm at 2.34 Å, 1 Cs at 3.34 Å
O ×8 at 0.5525 0.8588 0.8868; neighbours 2 H at 0.97 Å, 1 Cs at 3.07 Å
O ×8 at 0.7709 0.7910 0.7725; neighbours 2 H at 0.97 Å, 1 Tm at 2.37 Å, 2 Cs at 3.62–3.86 Å
Volume 392.4 Å³ per formula unit, formation energy -6805 kJ/mol

FeP4
Space group C222_1 (No. 20), 20 atoms in the conventional cell
Cell: a = 4.986 Å, b = 10.193 Å, c = 5.511 Å
Fe ×4 at 0.5000 0.1737 0.2500; neighbours 6 P at 2.16–2.30 Å
P ×8 at 0.3197 0.1824 0.8660; neighbours 2 P at 2.21–2.31 Å, 2 Fe at 2.26–2.30 Å
P ×8 at 0.7889 0.0178 0.1977; neighbours 1 Fe at 2.16 Å, 3 P at 2.18–2.31 Å
Volume 70.0 Å³ per formula unit, formation energy -180 kJ/mol